MgFe6O9F3 polymorphs (calculated, ±3 kcal/mol)

A) P1, 204.1 Å³ per formula unit, relative energy 8.6 kcal/mol; a = 5.577 Å, b = 5.769 Å, c = 7.037 Å, α = 70.4 °, β = 73.6 °, γ = 80.9 °
   Mg: 1 F at 1.92 Å, 5 O at 1.95–2.13 Å
   Fe: 4 to 5 O at 1.81–2.60 Å, 0 to 2 F at 1.93–2.14 Å
   O: 3 Fe at 1.81–2.60 Å, 0 to 1 Mg at 1.95–2.13 Å
   F: 0 to 1 Mg at 1.92 Å, 2 to 3 Fe at 1.93–2.14 Å

B) P1, 200.6 Å³ per formula unit, relative energy 21.4 kcal/mol; a = 5.544 Å, b = 5.700 Å, c = 7.132 Å, α = 69.8 °, β = 72.8 °, γ = 77.9 °
   Mg: 5 O at 1.92–2.11 Å, 1 F at 1.96 Å
   Fe: 4 to 5 O at 1.83–2.26 Å, 1 to 2 F at 1.91–2.48 Å
   O: 0 to 1 Mg at 1.92–2.11 Å, 3 Fe at 1.83–2.26 Å
   F: 0 to 1 Mg at 1.96 Å, 3 Fe at 1.91–2.48 Å

C) P1, 206.4 Å³ per formula unit, relative energy 0.0 kcal/mol; a = 5.598 Å, b = 5.816 Å, c = 6.942 Å, α = 72.1 °, β = 73.9 °, γ = 82.7 °
   Mg: 3 F at 1.93–2.04 Å, 3 O at 1.99–2.06 Å
   Fe: 4 to 5 O at 1.84–2.17 Å, 0 to 2 F at 1.95–2.42 Å
   O: 3 Fe at 1.84–2.17 Å, 0 to 1 Mg at 1.99–2.06 Å
   F: 1 Mg at 1.93–2.04 Å, 2 Fe at 1.95–2.42 Å

* * *

Crystal structures (±0.03 eV/atom)

Li5FeOF5
Space group Cc (No. 9), 48 atoms in the conventional cell
Cell: a = 5.052 Å, b = 8.683 Å, c = 9.594 Å, β = 99.36 °
Li ×4 at 0.4925 0.5646 0.2597; neighbours 1 O at 1.91 Å, 5 F at 2.06–2.22 Å
Li ×4 at 0.9929 0.7550 0.2536; neighbours 1 O at 1.96 Å, 5 F at 1.99–2.11 Å
Li ×4 at 0.5262 0.9181 0.2547; neighbours 5 F at 1.94–2.18 Å, 1 O at 1.96 Å
Li ×4 at 0.7319 0.4132 0.4922; neighbours 1 O at 1.95 Å, 5 F at 1.99–2.17 Å
Li ×4 at 0.7509 0.0751 0.4894; neighbours 1 O at 1.94 Å, 5 F at 1.97–2.18 Å
Fe ×4 at 0.7580 0.7592 0.4938; neighbours 1 O at 1.88 Å, 5 F at 2.06–2.14 Å
O ×4 at 0.8747 0.9109 0.3784; neighbours 1 Fe at 1.88 Å, 5 Li at 1.91–1.96 Å
F ×4 at 0.6357 0.7484 0.1296; neighbours 5 Li at 1.99–2.22 Å, 1 Fe at 2.13 Å
F ×4 at 0.8737 0.5714 0.3741; neighbours 5 Li at 1.99–2.11 Å, 1 Fe at 2.13 Å
F ×4 at 0.6167 0.0785 0.1297; neighbours 5 Li at 1.94–2.17 Å, 1 Fe at 2.12 Å
F ×4 at 0.6329 0.4068 0.1217; neighbours 5 Li at 2.03–2.18 Å, 1 Fe at 2.06 Å
F ×4 at 0.3641 0.7425 0.3733; neighbours 5 Li at 1.97–2.14 Å, 1 Fe at 2.14 Å
Volume 103.8 Å³ per formula unit, formation energy -2.785 eV/atom

LiFe2O2F3
Space group C2/c (No. 15), 32 atoms in the conventional cell
Cell: a = 10.133 Å, b = 5.160 Å, c = 6.971 Å, β = 111.69 °
Li ×4 at 0.0000 0.5000 0.5000; neighbours 4 F at 2.01–2.05 Å, 2 O at 2.14 Å
Fe ×8 at 0.3818 0.4857 0.2955; neighbours 3 O at 1.91–2.03 Å, 3 F at 1.96–2.13 Å
O ×8 at 0.4162 0.3598 0.0582; neighbours 3 Fe at 1.91–2.03 Å, 1 Li at 2.14 Å
F ×8 at 0.3029 0.1542 0.3436; neighbours 2 Fe at 1.96 Å, 1 Li at 2.05 Å
F ×4 at 0.0000 0.3056 0.2500; neighbours 2 Li at 2.01 Å, 2 Fe at 2.13 Å
Volume 84.7 Å³ per formula unit, formation energy -2.278 eV/atom

Li2FeO2F
Space group C2/c (No. 15), 48 atoms in the conventional cell
Cell: a = 5.087 Å, b = 8.803 Å, c = 9.660 Å, β = 99.92 °
Li ×4 at 0.5000 0.0987 0.2500; neighbours 4 O at 2.01–2.12 Å, 2 F at 2.16 Å
Li ×4 at 0.5000 0.7242 0.2500; neighbours 4 O at 2.02–2.06 Å, 2 F at 2.28 Å
Li ×4 at 0.5000 0.4057 0.2500; neighbours 4 O at 2.11 Å, 2 F at 2.13 Å
Li ×4 at 0.7500 0.2500 0.5000; neighbours 2 F at 2.07 Å, 4 O at 2.09 Å
Fe ×8 at 0.7808 0.0936 0.9981; neighbours 4 O at 1.92–1.98 Å, 2 F at 2.15–2.17 Å
O ×8 at 0.1241 0.0727 0.1175; neighbours 2 Fe at 1.93–1.95 Å, 4 Li at 2.02–2.12 Å
O ×8 at 0.3627 0.2433 0.3813; neighbours 2 Fe at 1.92–1.98 Å, 4 Li at 2.01–2.11 Å
F ×8 at 0.3818 0.9207 0.3809; neighbours 4 Li at 2.07–2.28 Å, 2 Fe at 2.15–2.17 Å
Volume 53.3 Å³ per formula unit, formation energy -2.271 eV/atom

LiFe5O3F5
Space group P1 (No. 1), 14 atoms in the conventional cell
Cell: a = 6.000 Å, b = 6.065 Å, c = 6.066 Å, α = 93.70 °, β = 117.10 °, γ = 118.18 °
Li ×1 at 0.2543 0.6360 0.8678; neighbours 1 O at 1.97 Å, 5 F at 2.06–2.18 Å
Fe ×1 at 0.2512 0.6368 0.3903; neighbours 3 O at 1.94–2.13 Å, 3 F at 2.12–2.20 Å
Fe ×1 at 0.9766 0.9792 0.9342; neighbours 1 O at 1.89 Å, 3 F at 1.98–2.09 Å
Fe ×1 at 0.7595 0.1359 0.3797; neighbours 2 O at 1.96 Å, 4 F at 2.18–2.22 Å
Fe ×1 at 0.5066 0.2148 0.7962; neighbours 2 O at 1.87–1.92 Å, 2 F at 2.09–2.12 Å
Fe ×1 at 0.7664 0.6370 0.3797; neighbours 3 O at 1.98–2.07 Å, 3 F at 2.21–2.29 Å
O ×1 at 0.7705 0.3732 0.1754; neighbours 4 Fe at 1.92–2.13 Å
O ×1 at 0.7189 0.8781 0.5631; neighbours 4 Fe at 1.89–2.09 Å
O ×1 at 0.2320 0.8437 0.6312; neighbours 3 Fe at 1.87–2.07 Å, 1 Li at 1.97 Å
F ×1 at 0.2528 0.3787 0.6264; neighbours 1 Li at 2.06 Å, 3 Fe at 2.12–2.19 Å
F ×1 at 0.7321 0.8580 0.1038; neighbours 3 Fe at 2.05–2.21 Å, 1 Li at 2.11 Å
F ×1 at 0.2571 0.8760 0.1324; neighbours 3 Fe at 1.98–2.22 Å, 1 Li at 2.08 Å
F ×1 at 0.2486 0.3961 0.1195; neighbours 3 Fe at 2.09–2.29 Å, 1 Li at 2.18 Å
F ×1 at 0.7732 0.4063 0.6503; neighbours 3 Fe at 2.09–2.22 Å, 1 Li at 2.12 Å
Volume 161.8 Å³ per formula unit, formation energy -2.026 eV/atom

Li2FeOF3
Space group Cm (No. 8), 28 atoms in the conventional cell
Cell: a = 10.107 Å, b = 5.773 Å, c = 5.844 Å, β = 124.65 °
Li ×2 at 0.9907 0.0000 0.4938; neighbours 4 F at 1.92–2.13 Å, 2 O at 2.08 Å
Li ×2 at 0.1276 0.5000 0.8926; neighbours 4 F at 1.84–1.92 Å
Li ×4 at 0.2471 0.2656 0.4908; neighbours 5 F at 1.90–2.10 Å, 1 O at 2.03 Å
Fe ×2 at 0.8886 0.5000 0.1256; neighbours 2 O at 1.80 Å, 2 F at 1.90–1.94 Å
Fe ×2 at 0.9923 0.0000 0.0138; neighbours 2 O at 1.86 Å, 4 F at 1.96–2.09 Å
O ×4 at 0.0042 0.2375 0.2405; neighbours 2 Fe at 1.80–1.86 Å, 2 Li at 2.03–2.08 Å
F ×2 at 0.7602 0.0000 0.2761; neighbours 4 Li at 1.84–1.92 Å
F ×2 at 0.7574 0.0000 0.7480; neighbours 3 Li at 1.92–1.98 Å, 1 Fe at 1.96 Å
F ×2 at 0.2470 0.0000 0.7321; neighbours 1 Fe at 1.90 Å, 3 Li at 2.08–2.13 Å
F ×2 at 0.2434 0.0000 0.2425; neighbours 2 Fe at 1.94–2.09 Å, 2 Li at 2.10 Å
F ×4 at 0.9950 0.2285 0.7564; neighbours 3 Li at 1.92–2.07 Å, 1 Fe at 2.01 Å
Volume 70.1 Å³ per formula unit, formation energy -2.664 eV/atom

Li3Fe4O3F5
Space group P1 (No. 1), 15 atoms in the conventional cell
Cell: a = 5.857 Å, b = 5.951 Å, c = 5.969 Å, α = 93.35 °, β = 118.72 °, γ = 117.13 °
Li ×1 at 0.9786 0.4846 0.9937; neighbours 3 O at 2.02–2.13 Å, 3 F at 2.06–2.21 Å
Li ×1 at 0.0012 0.4985 0.5033; neighbours 4 F at 1.94–2.07 Å, 2 O at 2.33–2.38 Å
Li ×1 at 0.5020 0.4956 0.5063; neighbours 1 O at 1.97 Å, 5 F at 1.98–2.07 Å
Fe ×1 at 0.5042 0.4854 0.9888; neighbours 3 O at 1.93–2.17 Å, 3 F at 2.15–2.20 Å
Fe ×1 at 0.9998 0.0001 0.9995; neighbours 2 O at 1.98 Å, 4 F at 2.16–2.22 Å
Fe ×1 at 0.0187 0.0093 0.5092; neighbours 3 O at 1.98–2.10 Å, 3 F at 2.19–2.28 Å
Fe ×1 at 0.5023 0.0147 0.5181; neighbours 3 O at 1.93–2.17 Å, 3 F at 2.15–2.20 Å
O ×1 at 0.9976 0.7799 0.2356; neighbours 4 Fe at 1.98–2.17 Å, 2 Li at 2.13–2.38 Å
O ×1 at 0.5078 0.2719 0.7365; neighbours 3 Fe at 1.93–2.10 Å, 2 Li at 1.97–2.02 Å
O ×1 at 0.9985 0.2202 0.7612; neighbours 4 Fe at 1.98–2.17 Å, 2 Li at 2.12–2.33 Å
F ×1 at 0.4807 0.7339 0.7297; neighbours 2 Li at 1.98–2.05 Å, 3 Fe at 2.15–2.22 Å
F ×1 at 0.0381 0.2906 0.2724; neighbours 3 Li at 1.95–2.06 Å, 2 Fe at 2.16–2.25 Å
F ×1 at 0.4881 0.7266 0.2605; neighbours 2 Li at 2.07–2.18 Å, 3 Fe at 2.17–2.28 Å
F ×1 at 0.9641 0.7195 0.7189; neighbours 3 Li at 1.94–2.21 Å, 2 Fe at 2.16–2.19 Å
F ×1 at 0.5184 0.2690 0.2663; neighbours 2 Li at 1.98–2.07 Å, 3 Fe at 2.15–2.22 Å
Volume 151.8 Å³ per formula unit, formation energy -2.218 eV/atom

* * *

Crystal structure (±0.7 kcal/mol per atom)

### Fe3OF5
Space group C2/m (No. 12), 36 atoms in the conventional cell
Cell: a = 9.039 Å, b = 6.783 Å, c = 7.183 Å, β = 109.76 °
Fe ×4 at 0.6624 0.5000 0.6708; neighbours 6 F at 1.96–2.09 Å
Fe ×2 at 0.0000 0.5000 0.5000; neighbours 2 O at 1.93 Å, 4 F at 2.01 Å
Fe ×4 at 0.6895 0.5000 0.1542; neighbours 1 O at 1.96 Å, 5 F at 2.10–2.16 Å
Fe ×2 at 0.0000 0.5000 0.0000; neighbours 2 O at 1.93 Å, 4 F at 2.02 Å
O ×4 at 0.0822 0.5000 0.7852; neighbours 3 Fe at 1.93–1.96 Å
F ×4 at 0.0000 0.2025 0.5000; neighbours 3 Fe at 2.02–2.08 Å
F ×8 at 0.6684 0.1920 0.1499; neighbours 3 Fe at 2.02–2.10 Å
F ×4 at 0.4548 0.5000 0.1436; neighbours 3 Fe at 1.96–2.10 Å
F ×4 at 0.7716 0.5000 0.4741; neighbours 3 Fe at 1.98–2.16 Å
Volume 103.6 Å³ per formula unit, formation energy -478 kcal/mol

* * *

Lowest-energy products of mixtures of solids, 0 K

FeF3 + MnF2: no products of lower energy found
Sc2O3 + Tm2O3: no products of lower energy found
NiI2 + HgI2: no products of lower energy found
V2O5 + GeO2: no products of lower energy found